# Relaxed crystal structures (calculated, ±0.05 eV/atom)

### Li28Mg22N25
Space group R3m (No. 160), 225 atoms in the conventional cell
Cell: a = 3.489 Å, c = 215.414 Å
Li: neighbours 4 N at 2.04–2.31 Å
Mg: neighbours 4 N at 2.13–2.17 Å
N: neighbours 4 to 7 Li at 2.04–2.31 Å, 1 to 4 Mg at 2.13–2.17 Å
Volume 756.8 Å³ per formula unit, formation energy -0.681 eV/atom

### LiMg7N5
Space group P1 (No. 1), 78 atoms in the conventional cell
Cell: a = 8.611 Å, b = 8.643 Å, c = 14.104 Å, α = 90.02 °, β = 90.08 °, γ = 109.86 °
Li: neighbours 2 to 4 N at 1.91–2.52 Å
Mg: neighbours 3 to 4 N at 1.97–2.31 Å
N: neighbours 4 to 6 Mg at 1.97–2.31 Å, 0 to 2 Li at 1.91–2.52 Å
Volume 164.6 Å³ per formula unit, formation energy -0.785 eV/atom

### NaLiMg6
Space group Amm2 (No. 38), 16 atoms in the conventional cell
Cell: a = 5.152 Å, b = 6.475 Å, c = 11.235 Å
Na ×2 at 0.0000 0.5000 0.1706; neighbours 2 Li at 3.19 Å, 10 Mg at 3.20–3.28 Å
Li ×2 at 0.5000 0.5000 0.3374; neighbours 10 Mg at 3.15–3.33 Å, 2 Na at 3.19 Å
Mg ×4 at 0.5000 0.2456 0.0796; neighbours 2 Li at 3.15–3.33 Å, 8 Mg at 3.16–3.29 Å, 2 Na at 3.22 Å
Mg ×2 at 0.5000 0.0000 0.3325; neighbours 10 Mg at 3.19–3.26 Å, 2 Li at 3.24 Å
Mg ×4 at 0.0000 0.7477 0.4173; neighbours 8 Mg at 3.16–3.27 Å, 2 Li at 3.16 Å, 2 Na at 3.20–3.28 Å
Mg ×2 at 0.0000 0.0000 0.1657; neighbours 10 Mg at 3.18–3.27 Å, 2 Na at 3.24 Å
Volume 187.4 Å³ per formula unit, formation energy 0.039 eV/atom

### NaLiMg6
Space group Amm2 (No. 38), 16 atoms in the conventional cell
Cell: a = 5.173 Å, b = 6.407 Å, c = 11.287 Å
Na ×2 at 0.0000 0.5000 0.1681; neighbours 10 Mg at 3.20–3.24 Å, 2 Li at 3.20 Å
Li ×2 at 0.0000 0.0000 0.1672; neighbours 10 Mg at 3.18–3.25 Å, 2 Na at 3.20 Å
Mg ×4 at 0.0000 0.2502 0.4181; neighbours 8 Mg at 3.18–3.21 Å, 2 Li at 3.23–3.25 Å, 2 Na at 3.24 Å
Mg ×4 at 0.5000 0.7555 0.0814; neighbours 8 Mg at 3.13–3.30 Å, 2 Li at 3.18 Å, 2 Na at 3.21 Å
Mg ×2 at 0.5000 0.0000 0.3305; neighbours 2 Li at 3.18 Å, 10 Mg at 3.20–3.27 Å
Mg ×2 at 0.5000 0.5000 0.3351; neighbours 10 Mg at 3.18–3.30 Å, 2 Na at 3.20 Å
Volume 187.0 Å³ per formula unit, formation energy 0.040 eV/atom

### NaLiMg14O15
Space group Pmm2 (No. 25), 31 atoms in the conventional cell
Cell: a = 4.199 Å, b = 8.539 Å, c = 8.358 Å
Na ×1 at 0.0000 0.0000 0.4960; neighbours 5 O at 2.10–2.22 Å
Li ×1 at 0.0000 0.5000 0.0053; neighbours 6 O at 2.05–2.30 Å
Mg ×1 at 0.0000 0.0000 0.0197; neighbours 5 O at 1.88–2.12 Å
Mg ×1 at 0.0000 0.5000 0.4951; neighbours 6 O at 2.04–2.10 Å
Mg ×2 at 0.5000 0.7452 0.9989; neighbours 6 O at 2.09–2.18 Å
Mg ×2 at 0.5000 0.7499 0.5005; neighbours 6 O at 2.08–2.14 Å
Mg ×1 at 0.5000 0.5000 0.7545; neighbours 6 O at 2.02–2.21 Å
Mg ×1 at 0.5000 0.0000 0.7491; neighbours 4 O at 1.94–2.06 Å
Mg ×1 at 0.5000 0.5000 0.2426; neighbours 6 O at 2.06–2.17 Å
Mg ×1 at 0.5000 0.0000 0.2598; neighbours 6 O at 2.10–2.29 Å
Mg ×2 at 0.0000 0.7223 0.7504; neighbours 5 O at 1.90–2.12 Å
Mg ×2 at 0.0000 0.7472 0.2509; neighbours 6 O at 2.10–2.22 Å
O ×1 at 0.0000 0.5000 0.7464; neighbours 5 Mg at 1.90–2.10 Å, 1 Li at 2.16 Å
O ×1 at 0.0000 0.5000 0.2506; neighbours 5 Mg at 2.04–2.11 Å, 1 Li at 2.05 Å
O ×1 at 0.0000 0.0000 0.2449; neighbours 5 Mg at 1.88–2.16 Å, 1 Na at 2.10 Å
O ×2 at 0.5000 0.7588 0.7497; neighbours 6 Mg at 2.06–2.21 Å
O ×2 at 0.5000 0.7535 0.2489; neighbours 6 Mg at 2.09–2.17 Å
O ×1 at 0.5000 0.5000 0.9966; neighbours 4 Mg at 2.02–2.09 Å, 2 Li at 2.10 Å
O ×1 at 0.5000 0.0000 0.9861; neighbours 6 Mg at 1.98–2.29 Å
O ×1 at 0.5000 0.5000 0.5020; neighbours 6 Mg at 2.10–2.17 Å
O ×1 at 0.5000 0.0000 0.5166; neighbours 4 Mg at 1.94–2.15 Å, 2 Na at 2.11 Å
O ×2 at 0.0000 0.7690 0.9864; neighbours 5 Mg at 1.99–2.22 Å, 1 Li at 2.30 Å
O ×2 at 0.0000 0.7399 0.5066; neighbours 5 Mg at 2.04–2.14 Å, 1 Na at 2.22 Å
Volume 299.7 Å³ per formula unit, formation energy -2.869 eV/atom

### NaLiMg6O7
Space group P4mm (No. 99), 15 atoms in the conventional cell
Cell: a = 4.255 Å, c = 8.331 Å
Na ×1 at 0.0000 0.0000 0.4865; neighbours 5 O at 2.09–2.15 Å
Li ×1 at 0.0000 0.0000 0.0215; neighbours 5 O at 1.79–2.15 Å
Mg ×1 at 0.5000 0.5000 0.9990; neighbours 6 O at 2.05–2.13 Å
Mg ×1 at 0.5000 0.5000 0.5026; neighbours 6 O at 2.08–2.13 Å
Mg ×2 at 0.5000 0.0000 0.7527; neighbours 4 O at 1.92–2.13 Å
Mg ×2 at 0.5000 0.0000 0.2427; neighbours 6 O at 2.13–2.33 Å
O ×1 at 0.0000 0.0000 0.2362; neighbours 1 Li at 1.79 Å, 1 Na at 2.09 Å, 4 Mg at 2.13 Å
O ×1 at 0.5000 0.5000 0.7527; neighbours 6 Mg at 2.05–2.13 Å
O ×1 at 0.5000 0.5000 0.2499; neighbours 6 Mg at 2.09–2.13 Å
O ×2 at 0.5000 0.0000 0.9833; neighbours 4 Mg at 1.92–2.16 Å, 2 Li at 2.15 Å
O ×2 at 0.5000 0.0000 0.5221; neighbours 4 Mg at 1.92–2.33 Å, 2 Na at 2.15 Å
Volume 150.9 Å³ per formula unit, formation energy -2.584 eV/atom